Reactions of solids, 0 K (computed)

2 Lu2Te3 + 3 HfCl4 → 4 LuCl3 + 3 HfTe2   -1.46 ± 0.8 eV
Li2Se + BaCl2 → 2 LiCl + BaSe   0.04 ± 0.18 eV
3 BaS + 2 YI3 → 3 BaI2 + Y2S3   -3.35 ± 0.3 eV